Crystal structures (calculated, ±0.7 kcal/mol per atom)

### NaLiTbWO6
Space group F-43m (No. 216), 40 atoms in the conventional cell
Cell: a = 8.052 Å
Na ×4 at 0.0000 0.5000 0.5000; neighbours 12 O at 2.85 Å
Li ×4 at 0.5000 0.5000 0.5000
Tb ×4 at 0.2500 0.2500 0.2500; neighbours 6 O at 2.12 Å
W ×4 at 0.2500 0.2500 0.7500; neighbours 6 O at 1.90 Å
O ×24 at 0.0135 0.7500 0.2500; neighbours 1 W at 1.90 Å, 1 Tb at 2.12 Å, 2 Na at 2.85 Å
Volume 130.5 Å³ per formula unit, formation energy -564 kcal/mol

### Na5Li4Ti5O14
Space group P1 (No. 1), 28 atoms in the conventional cell
Cell: a = 5.143 Å, b = 6.932 Å, c = 8.086 Å, α = 88.44 °, β = 77.99 °, γ = 82.17 °
Na ×1 at 0.5134 0.0008 0.5022; neighbours 6 O at 2.26–2.38 Å
Na ×1 at 0.9204 0.1424 0.6380; neighbours 6 O at 2.24–2.38 Å
Na ×1 at 0.6454 0.7046 0.2045; neighbours 6 O at 2.27–2.43 Å
Na ×1 at 0.0731 0.8627 0.3570; neighbours 6 O at 2.25–2.36 Å
Na ×1 at 0.3602 0.2741 0.7828; neighbours 6 O at 2.22–2.35 Å
Li ×1 at 0.2358 0.5693 0.0494; neighbours 5 O at 2.03–2.41 Å
Li ×1 at 0.8628 0.2938 0.2839; neighbours 6 O at 2.08–2.28 Å
Li ×1 at 0.7787 0.4148 0.9407; neighbours 6 O at 2.09–2.41 Å
Li ×1 at 0.5673 0.8528 0.8631; neighbours 6 O at 2.05–2.22 Å
Ti ×1 at 0.9992 0.0101 0.0056; neighbours 6 O at 1.92–2.12 Å
Ti ×1 at 0.4260 0.1541 0.1449; neighbours 6 O at 1.91–2.03 Å, 1 Ti at 2.87 Å
Ti ×1 at 0.2880 0.4287 0.4189; neighbours 6 O at 1.96–2.19 Å, 1 Ti at 2.87 Å
Ti ×1 at 0.7131 0.5705 0.5766; neighbours 6 O at 1.95–2.00 Å
Ti ×1 at 0.1354 0.7164 0.7324; neighbours 6 O at 1.86–2.11 Å
O ×1 at 0.1098 0.2562 0.0409; neighbours 2 Ti at 1.92–2.02 Å, 3 Li at 2.11–2.36 Å, 1 Na at 2.22 Å
O ×1 at 0.7443 0.0184 0.2184; neighbours 2 Ti at 1.93–1.97 Å, 1 Li at 2.19 Å, 3 Na at 2.31–2.36 Å
O ×1 at 0.2065 0.1621 0.3672; neighbours 2 Ti at 1.91–2.02 Å, 1 Li at 2.11 Å, 3 Na at 2.26–2.38 Å
O ×1 at 0.5015 0.4145 0.1721; neighbours 2 Ti at 1.93–2.07 Å, 3 Li at 2.03–2.28 Å, 1 Na at 2.27 Å
O ×1 at 0.9587 0.5562 0.3565; neighbours 2 Ti at 1.95 Å, 1 Li at 2.08 Å, 2 Na at 2.28–2.34 Å
O ×1 at 0.3076 0.8986 0.0924; neighbours 2 Ti at 1.92–2.03 Å, 2 Li at 2.05–2.41 Å, 2 Na at 2.25–2.37 Å
O ×1 at 0.5984 0.3249 0.5199; neighbours 2 Ti at 1.97 Å, 1 Li at 2.10 Å, 3 Na at 2.27–2.36 Å
O ×1 at 0.0225 0.4558 0.6698; neighbours 3 Ti at 1.96–2.19 Å, 1 Li at 2.32 Å, 2 Na at 2.33 Å
O ×1 at 0.6896 0.1325 0.9201; neighbours 2 Ti at 1.95–2.02 Å, 2 Li at 2.09–2.21 Å, 2 Na at 2.31–2.35 Å
O ×1 at 0.3973 0.6930 0.4939; neighbours 3 Ti at 1.96–2.13 Å, 3 Na at 2.30–2.43 Å
O ×1 at 0.8311 0.8173 0.6266; neighbours 2 Ti at 1.97 Å, 1 Li at 2.10 Å, 3 Na at 2.31–2.37 Å
O ×1 at 0.4603 0.5826 0.8009; neighbours 2 Ti at 1.97–2.00 Å, 3 Li at 2.11–2.34 Å, 1 Na at 2.28 Å
O ×1 at 0.9341 0.7252 0.9525; neighbours 2 Ti at 1.86–2.12 Å, 3 Li at 2.05–2.41 Å, 1 Na at 2.27 Å
O ×1 at 0.2195 0.9678 0.7683; neighbours 2 Ti at 1.90–2.02 Å, 1 Li at 2.14 Å, 3 Na at 2.24–2.38 Å
Volume 279.3 Å³ per formula unit, formation energy -1781 kcal/mol

### Na5Li3Ti5O14
Space group P1 (No. 1), 27 atoms in the conventional cell
Cell: a = 5.155 Å, b = 6.907 Å, c = 8.086 Å, α = 88.58 °, β = 78.19 °, γ = 82.28 °
Na ×1 at 0.6583 0.7037 0.2037; neighbours 6 O at 2.26–2.46 Å
Na ×1 at 0.0689 0.8650 0.3607; neighbours 6 O at 2.21–2.36 Å
Na ×1 at 0.5064 0.9973 0.5052; neighbours 6 O at 2.26–2.41 Å
Na ×1 at 0.8998 0.1415 0.6426; neighbours 6 O at 2.19–2.44 Å
Na ×1 at 0.3560 0.2673 0.7793; neighbours 6 O at 2.22–2.33 Å
Li ×1 at 0.2729 0.5945 0.0385; neighbours 4 O at 1.97–2.22 Å
Li ×1 at 0.8585 0.2955 0.2869; neighbours 6 O at 2.05–2.25 Å
Li ×1 at 0.8079 0.4218 0.9354; neighbours 6 O at 2.03–2.42 Å
Ti ×1 at 0.0067 0.0035 0.0035; neighbours 6 O at 1.91–2.09 Å
Ti ×1 at 0.4385 0.1428 0.1290; neighbours 6 O at 1.86–2.09 Å
Ti ×1 at 0.2791 0.4257 0.4104; neighbours 6 O at 1.86–2.22 Å
Ti ×1 at 0.6953 0.5687 0.5890; neighbours 6 O at 1.85–2.10 Å
Ti ×1 at 0.1208 0.7188 0.7313; neighbours 6 O at 1.85–2.14 Å
O ×1 at 0.1174 0.2497 0.0400; neighbours 2 Ti at 1.91–1.98 Å, 2 Li at 2.16 Å, 1 Na at 2.22 Å
O ×1 at 0.3026 0.9008 0.1035; neighbours 2 Ti at 1.92 Å, 2 Na at 2.21–2.40 Å, 1 Li at 2.22 Å
O ×1 at 0.4916 0.4197 0.1889; neighbours 2 Ti at 1.90–2.05 Å, 3 Li at 2.08–2.34 Å, 1 Na at 2.26 Å
O ×1 at 0.7424 0.0155 0.2164; neighbours 2 Ti at 1.94–1.96 Å, 1 Li at 2.22 Å, 3 Na at 2.26–2.41 Å
O ×1 at 0.2065 0.1752 0.3739; neighbours 2 Ti at 1.86–2.09 Å, 1 Li at 2.12 Å, 3 Na at 2.26–2.44 Å
O ×1 at 0.9657 0.5524 0.3560; neighbours 2 Ti at 1.86–2.10 Å, 1 Li at 2.05 Å, 2 Na at 2.29–2.33 Å
O ×1 at 0.3902 0.6869 0.4913; neighbours 3 Ti at 1.97–2.14 Å, 3 Na at 2.31–2.46 Å
O ×1 at 0.5932 0.3234 0.5176; neighbours 2 Ti at 1.97–2.03 Å, 1 Li at 2.07 Å, 3 Na at 2.27–2.36 Å
O ×1 at 0.0214 0.4519 0.6678; neighbours 3 Ti at 1.98–2.22 Å, 1 Li at 2.24 Å, 2 Na at 2.32 Å
O ×1 at 0.8347 0.8126 0.6198; neighbours 2 Ti at 1.91–1.96 Å, 3 Na at 2.24–2.36 Å
O ×1 at 0.1947 0.9716 0.7679; neighbours 2 Ti at 1.88–1.96 Å, 3 Na at 2.19–2.41 Å
O ×1 at 0.4602 0.5726 0.7961; neighbours 2 Ti at 1.85–2.06 Å, 2 Li at 2.00–2.42 Å, 1 Na at 2.26 Å
O ×1 at 0.6875 0.1550 0.9285; neighbours 2 Ti at 1.86–2.02 Å, 1 Li at 2.03 Å, 2 Na at 2.33–2.34 Å
O ×1 at 0.9546 0.7172 0.9566; neighbours 2 Ti at 1.85–2.09 Å, 2 Li at 1.97–2.29 Å, 1 Na at 2.26 Å
Volume 279.2 Å³ per formula unit, formation energy -1737 kcal/mol

### NaLiTi3O7
Space group Cmme (No. 67), 96 atoms in the conventional cell
Cell: a = 11.172 Å, b = 16.404 Å, c = 5.697 Å
Na ×8 at 0.8711 0.2500 0.2484; neighbours 11 O at 2.28–2.93 Å
Li ×8 at 0.0000 0.0665 0.2500; neighbours 4 O at 1.99–2.02 Å
Ti ×4 at 0.2500 0.0000 0.0000; neighbours 6 O at 1.94 Å, 2 Ti at 2.85 Å
Ti ×4 at 0.2500 0.0000 0.5000; neighbours 6 O at 1.94 Å, 2 Ti at 2.85 Å
Ti ×16 at 0.1272 0.1411 0.7499; neighbours 6 O at 1.84–2.09 Å, 1 Ti at 2.84 Å
O ×16 at 0.3663 0.4860 0.2500; neighbours 3 Ti at 1.94–2.09 Å, 1 Li at 1.99 Å
O ×8 at 0.2500 0.1182 0.0000; neighbours 3 Ti at 1.94–2.01 Å, 2 Na at 2.92 Å
O ×8 at 0.2500 0.8818 0.5000; neighbours 3 Ti at 1.94–2.01 Å, 2 Na at 2.93 Å
O ×8 at 0.0000 0.1439 0.9740; neighbours 2 Ti at 1.91 Å, 1 Li at 2.02 Å, 2 Na at 2.75 Å
O ×8 at 0.1671 0.2500 0.7504; neighbours 2 Ti at 1.84 Å, 3 Na at 2.28–2.89 Å
O ×8 at 0.5000 0.3561 0.4741; neighbours 2 Ti at 1.91 Å, 1 Li at 2.02 Å, 2 Na at 2.76 Å
Volume 130.5 Å³ per formula unit, formation energy -844 kcal/mol